## CrNbO4 polymorphs (computed, ±7 meV/atom)

1) C2/m, 73.4 Å³ per formula unit, relative energy 39 meV/atom; a = 9.521 Å, b = 8.709 Å, c = 7.743 Å, β = 113.9 °
   Nb: 6 O at 1.78–2.34 Å
   Cr: 6 O at 1.91–2.04 Å
   O: 1 to 3 Cr at 1.91–2.04 Å, 1 to 3 Nb at 1.78–2.34 Å
2) Pbcn, 62.7 Å³ per formula unit, relative energy 0 meV/atom; a = 4.478 Å, b = 11.533 Å, c = 4.854 Å
   Nb: 6 O at 1.90–2.08 Å
   Cr: 6 O at 1.95–1.99 Å
   O: 1 to 2 Cr at 1.95–1.99 Å, 1 to 2 Nb at 1.90–2.08 Å
3) I-4m2, 70.8 Å³ per formula unit, relative energy 72 meV/atom; a = 3.889 Å, c = 9.367 Å
   Nb: 6 O at 1.96 Å
   Cr: 6 O at 1.98 Å
   O: 1 to 2 Nb at 1.96 Å, 1 to 2 Cr at 1.98 Å
4) Cmmm, 64.2 Å³ per formula unit, relative energy 26 meV/atom; a = 6.439 Å, b = 6.547 Å, c = 3.046 Å
   Nb: 6 O at 1.95–1.99 Å
   Cr: 6 O at 1.98 Å
   O: 1 to 2 Nb at 1.95–1.99 Å, 1 to 2 Cr at 1.98 Å
5) I4_1md, 64.5 Å³ per formula unit, relative energy 2 meV/atom; a = 6.563 Å, c = 5.989 Å
   Nb: 6 O at 1.91–2.03 Å
   Cr: 6 O at 1.96–2.01 Å
   O: 1 to 2 Cr at 1.96–2.01 Å, 1 to 2 Nb at 1.91–2.03 Å

* * *

## Nb3Cr polymorphs (±3 kJ/mol)

a) Immm, 65.6 Å³ per formula unit, relative energy 0.0 kJ/mol; a = 3.192 Å, b = 4.538 Å, c = 9.064 Å
   Nb (0.500, 0.500, 0.000): 4 Cr at 2.77 Å, 10 Nb at 2.85–3.19 Å
   Nb (0.500, 0.000, 0.240): 4 Cr at 2.70–3.27 Å, 10 Nb at 2.78–3.19 Å
   Cr (0.000, 0.000, 0.000): 12 Nb at 2.70–3.27 Å, 2 Cr at 3.19 Å
b) Pm-3m, 69.0 Å³ per formula unit, relative energy 130.1 kJ/mol; a = 4.101 Å
   Nb (0.500, 0.000, 0.000): 4 Cr at 2.90 Å, 8 Nb at 2.90 Å
   Cr (0.500, 0.500, 0.500): 12 Nb at 2.90 Å
c) Fm-3m, 65.4 Å³ per formula unit, relative energy 3.8 kJ/mol; a = 6.397 Å
   Nb (0.750, 0.250, 0.750): 4 Cr at 2.77 Å, 10 Nb at 2.77–3.20 Å
   Nb (0.000, 0.000, 0.000): 8 Nb at 2.77 Å, 6 Cr at 3.20 Å
   Cr (0.000, 0.000, 0.500): 14 Nb at 2.77–3.20 Å

* * *

## CrNbN2 polymorphs (±7 meV/atom)

a) P4/nmm, 42.2 Å³ per formula unit, relative energy 155 meV/atom; a = 3.020 Å, c = 9.252 Å; origin choice 2
   Nb (0.750, 0.750, 0.665): 8 N at 2.15–2.24 Å
   Cr (0.750, 0.750, 0.060): 1 N at 1.88 Å, 4 Cr at 2.41 Å
   N (0.750, 0.750, 0.263): 1 Cr at 1.88 Å, 4 Nb at 2.24 Å
   N (0.750, 0.250, 0.500): 4 Nb at 2.15 Å

b) P4/nmm, 41.6 Å³ per formula unit, relative energy 0 meV/atom; a = 3.160 Å, c = 8.331 Å; origin choice 2
   Nb (0.250, 0.250, 0.619): 5 N at 2.16–2.24 Å
   Cr (0.250, 0.250, 0.126): 5 N at 1.90–1.94 Å
   N (0.250, 0.250, 0.359): 1 Cr at 1.94 Å, 5 Nb at 2.16–2.24 Å
   N (0.750, 0.250, 0.000): 4 Cr at 1.90 Å

* * *

## Crystal structures (±0.7 kcal/mol per atom)

### Li4Ni3Cr3Nb2O16
Space group P1 (No. 1), 28 atoms in the conventional cell
Cell: a = 5.800 Å, b = 5.829 Å, c = 9.512 Å, α = 89.46 °, β = 89.56 °, γ = 60.28 °
Li ×1; neighbours 4 O at 1.93–1.97 Å
Li ×1; neighbours 4 O at 1.82–1.95 Å
Li ×1; neighbours 4 O at 1.80–1.94 Å
Li ×1; neighbours 4 O at 1.92–2.01 Å
Nb ×1; neighbours 6 O at 1.87–2.23 Å
Nb ×1; neighbours 6 O at 1.87–2.20 Å
Cr ×1; neighbours 6 O at 1.77–2.21 Å
Cr ×1; neighbours 6 O at 1.94–2.04 Å
Cr ×1; neighbours 6 O at 1.78–2.18 Å
Ni ×1; neighbours 6 O at 1.98–2.07 Å
Ni ×1; neighbours 6 O at 1.98–2.11 Å
Ni ×1; neighbours 6 O at 1.98–2.08 Å
O ×1; neighbours 1 Li at 1.92 Å, 1 Nb at 1.93 Å, 1 Ni at 2.08 Å, 1 Cr at 2.10 Å
O ×1; neighbours 1 Li at 1.96 Å, 2 Cr at 1.96–1.99 Å, 1 Nb at 2.12 Å
O ×1; neighbours 2 Cr at 1.85–1.95 Å, 1 Li at 1.97 Å, 1 Ni at 2.03 Å
O ×1; neighbours 1 Li at 1.80 Å, 2 Cr at 1.84–1.95 Å, 1 Ni at 1.98 Å
O ×1; neighbours 1 Cr at 1.78 Å, 1 Li at 1.82 Å, 2 Ni at 1.98 Å
O ×1; neighbours 1 Nb at 1.87 Å, 1 Li at 1.94 Å, 1 Ni at 2.06 Å, 1 Cr at 2.18 Å
O ×1; neighbours 1 Cr at 1.77 Å, 1 Li at 1.94 Å, 1 Ni at 2.07 Å, 1 Nb at 2.23 Å
O ×1; neighbours 1 Li at 1.92 Å, 1 Cr at 1.94 Å, 1 Ni at 2.02 Å, 1 Nb at 2.03 Å
O ×1; neighbours 1 Li at 1.94 Å, 1 Nb at 2.01 Å, 2 Cr at 2.03 Å
O ×1; neighbours 1 Nb at 1.89 Å, 1 Li at 1.93 Å, 2 Ni at 2.04 Å
O ×1; neighbours 1 Cr at 1.86 Å, 1 Li at 1.95 Å, 1 Ni at 2.11 Å, 1 Nb at 2.12 Å
O ×1; neighbours 1 Cr at 1.80 Å, 1 Li at 1.94 Å, 1 Ni at 2.08 Å, 1 Nb at 2.20 Å
O ×1; neighbours 1 Cr at 1.79 Å, 2 Ni at 2.01–2.03 Å, 1 Li at 2.01 Å
O ×1; neighbours 1 Nb at 1.87 Å, 1 Li at 1.93 Å, 1 Ni at 2.06 Å, 1 Cr at 2.21 Å
O ×1; neighbours 1 Li at 1.93 Å, 1 Nb at 1.95 Å, 2 Ni at 2.01 Å
O ×1; neighbours 1 Nb at 1.90 Å, 1 Li at 1.95 Å, 1 Cr at 2.04 Å, 1 Ni at 2.07 Å
Volume 279.2 Å³ per formula unit, formation energy −1396 kcal/mol

### Li4Cr3Nb5O16
Space group P1 (No. 1), 28 atoms in the conventional cell
Cell: a = 5.841 Å, b = 5.842 Å, c = 9.730 Å, α = 88.50 °, β = 88.65 °, γ = 60.73 °
Li ×1; neighbours 4 O at 1.84–1.87 Å
Li ×1; neighbours 4 O at 1.78–2.02 Å
Li ×1; neighbours 4 O at 1.78–2.04 Å
Li ×1; neighbours 4 O at 1.86–1.97 Å
Nb ×1; neighbours 6 O at 1.91–2.14 Å
Nb ×1; neighbours 6 O at 2.01–2.05 Å
Nb ×1; neighbours 6 O at 1.97–2.17 Å, 1 Cr at 2.65 Å
Nb ×1; neighbours 6 O at 2.04–2.20 Å, 1 Cr at 2.51 Å, 1 Nb at 2.61 Å
Nb ×1; neighbours 6 O at 2.05–2.19 Å, 1 Cr at 2.54 Å, 1 Nb at 2.61 Å
Cr ×1; neighbours 6 O at 1.95–2.06 Å
Cr ×1; neighbours 6 O at 1.95–2.07 Å
Cr ×1; neighbours 6 O at 1.97–2.25 Å, 3 Nb at 2.51–2.65 Å
O ×1; neighbours 2 Nb at 1.91–2.18 Å, 1 Li at 1.92 Å, 1 Cr at 2.25 Å
O ×1; neighbours 1 Li at 1.97 Å, 2 Cr at 2.00 Å, 1 Nb at 2.04 Å
O ×1; neighbours 1 Li at 1.87 Å, 2 Cr at 1.95 Å, 1 Nb at 2.02 Å
O ×1; neighbours 1 Li at 1.78 Å, 2 Cr at 1.95 Å, 1 Nb at 2.02 Å
O ×1; neighbours 1 Li at 1.78 Å, 1 Cr at 2.00 Å, 2 Nb at 2.12 Å
O ×1; neighbours 1 Li at 1.92 Å, 2 Nb at 1.94–2.16 Å, 1 Cr at 2.23 Å
O ×1; neighbours 1 Li at 1.93 Å, 1 Cr at 2.00 Å, 2 Nb at 2.05–2.09 Å
O ×1; neighbours 1 Li at 1.93 Å, 1 Cr at 2.00 Å, 2 Nb at 2.02–2.14 Å
O ×1; neighbours 1 Li at 1.96 Å, 1 Nb at 1.97 Å, 2 Cr at 2.06 Å
O ×1; neighbours 3 Nb at 1.96–2.20 Å, 1 Li at 2.04 Å
O ×1; neighbours 1 Li at 1.86 Å, 1 Cr at 2.00 Å, 2 Nb at 2.01–2.07 Å
O ×1; neighbours 1 Li at 1.87 Å, 1 Cr at 2.00 Å, 2 Nb at 2.02–2.06 Å
O ×1; neighbours 1 Li at 1.86 Å, 1 Cr at 1.97 Å, 2 Nb at 2.04 Å
O ×1; neighbours 1 Li at 2.01 Å, 1 Cr at 2.02 Å, 2 Nb at 2.03–2.13 Å
O ×1; neighbours 1 Li at 1.84 Å, 3 Nb at 2.04–2.10 Å
O ×1; neighbours 2 Nb at 2.01–2.17 Å, 1 Cr at 2.02 Å, 1 Li at 2.02 Å
Volume 289.5 Å³ per formula unit, formation energy −1612 kcal/mol

### Li4Cr5Nb3O16
Space group Cm (No. 8), 56 atoms in the conventional cell
Cell: a = 10.247 Å, b = 5.852 Å, c = 9.553 Å, β = 90.34 °
Li ×2; neighbours 4 O at 1.93–1.98 Å
Li ×2; neighbours 4 O at 1.74–2.03 Å
Li ×2; neighbours 4 O at 1.74–2.03 Å
Li ×2; neighbours 4 O at 1.93–1.97 Å
Nb ×2; neighbours 6 O at 1.96–2.01 Å
Nb ×4; neighbours 6 O at 1.98–2.11 Å, 1 Nb at 2.67 Å
Cr ×4; neighbours 6 O at 1.96–2.06 Å
Cr ×2; neighbours 6 O at 2.01–2.06 Å
Cr ×2; neighbours 6 O at 1.92–2.03 Å
Cr ×2; neighbours 6 O at 2.00–2.05 Å
O ×4; neighbours 1 Li at 1.94 Å, 1 Nb at 1.98 Å, 2 Cr at 2.03–2.06 Å
O ×2; neighbours 1 Li at 1.97 Å, 3 Cr at 1.98–2.01 Å
O ×2; neighbours 1 Li at 1.95 Å, 1 Nb at 1.96 Å, 2 Cr at 1.98 Å
O ×2; neighbours 1 Li at 1.74 Å, 2 Cr at 1.96 Å, 1 Nb at 1.98 Å
O ×2; neighbours 1 Li at 1.74 Å, 1 Cr at 1.92 Å, 2 Nb at 2.07 Å
O ×4; neighbours 1 Li at 1.95 Å, 2 Cr at 2.00 Å, 1 Nb at 2.01 Å
O ×2; neighbours 1 Li at 1.86 Å, 3 Cr at 2.00 Å
O ×2; neighbours 1 Li at 2.03 Å, 1 Cr at 2.04 Å, 2 Nb at 2.11 Å
O ×4; neighbours 1 Li at 1.98 Å, 2 Cr at 2.01–2.04 Å, 1 Nb at 2.01 Å
O ×2; neighbours 1 Li at 1.93 Å, 1 Cr at 1.96 Å, 2 Nb at 2.04 Å
O ×4; neighbours 1 Nb at 1.96 Å, 1 Li at 2.03 Å, 2 Cr at 2.05 Å
O ×2; neighbours 1 Li at 1.93 Å, 1 Cr at 2.00 Å, 2 Nb at 2.07 Å
Volume 286.4 Å³ per formula unit, formation energy −1600 kcal/mol

### Li2Cr3NbO8
Space group P4_332 (No. 212), 56 atoms in the conventional cell
Cell: a = 8.339 Å
Li ×8; neighbours 4 O at 1.92–1.99 Å
Nb ×4; neighbours 6 O at 1.99 Å
Cr ×12; neighbours 6 O at 1.95–2.03 Å
O ×24; neighbours 1 Nb at 1.99 Å, 1 Li at 1.99 Å, 2 Cr at 2.00–2.03 Å
O ×8; neighbours 1 Li at 1.92 Å, 3 Cr at 1.95 Å
Volume 145.0 Å³ per formula unit, formation energy −809 kcal/mol